Crystal structures (computed, ±5 kJ/mol per atom)

### Na3GaSi2GeSO12
Space group Cc (No. 9), 80 atoms in the conventional cell
Cell: a = 14.853 Å, b = 8.717 Å, c = 8.799 Å, β = 125.96 °
Na ×4 at 0.3150 0.9283 0.3878
Na ×4 at 0.1777 0.4353 0.1109
Na ×4 at 0.2376 0.2362 0.4828
Ga ×4 at 0.6065 0.7449 0.6486
Si ×4 at 0.1460 0.1050 0.0310
Si ×4 at 0.5025 0.0445 0.7518
Ge ×4 at 0.3984 0.2263 0.3632
S ×4 at 0.8565 0.0909 0.4686
O ×4 at 0.6647 0.6419 0.8747
O ×4 at 0.5783 0.9361 0.7229
O ×4 at 0.4637 0.6428 0.5222
O ×4 at 0.3388 0.3737 0.1122
O ×4 at 0.4144 0.0592 0.2646
O ×4 at 0.5315 0.3124 0.4797
O ×4 at 0.7741 0.8318 0.7879
O ×4 at 0.5814 0.8521 0.4344
O ×4 at 0.1599 0.0744 0.5782
O ×4 at 0.2464 0.1972 0.2283
O ×4 at 0.4136 0.1441 0.5638
O ×4 at 0.8429 0.9242 0.4361
Volume 230.5 Å³ per formula unit, formation energy -4456 kJ/mol

### Mg3Si4
Space group Cm (No. 8), 28 atoms in the conventional cell
Cell: a = 17.675 Å, b = 3.565 Å, c = 9.131 Å, β = 114.72 °
Mg ×2 at 0.9569 0.0000 0.3541
Mg ×2 at 0.8376 0.5000 0.0700
Mg ×2 at 0.7130 0.0000 0.1592
Mg ×2 at 0.7627 0.0000 0.5092
Mg ×2 at 0.5219 0.0000 0.6610
Mg ×2 at 0.5206 0.5000 0.9502
Si ×2 at 0.8501 0.5000 0.4068
Si ×2 at 0.8871 0.5000 0.7185
Si ×2 at 0.6984 0.0000 0.7643
Si ×2 at 0.6027 0.0000 0.4692
Si ×2 at 0.6238 0.5000 0.3021
Si ×2 at 0.8454 0.0000 0.8367
Si ×2 at 0.5093 0.0000 0.1694
Si ×2 at 0.6572 0.5000 0.8825
Volume 130.7 Å³ per formula unit, formation energy 96 kJ/mol